## Crystal structures (calculated, ±0.03 eV/atom)

### Li3MnO2F2
Space group P-1 (No. 2), 16 atoms in the conventional cell
Cell: a = 4.950 Å, b = 4.963 Å, c = 5.878 Å, α = 91.53 °, β = 92.09 °, γ = 106.85 °
Li ×2 at 0.7505 0.4920 0.8859
Li ×2 at 0.7449 0.5034 0.3632
Li ×2 at 0.7463 0.0036 0.6294
Mn ×2 at 0.7524 0.9982 0.1098
O ×2 at 0.9811 0.7607 0.1264
O ×2 at 0.5070 0.2299 0.1161
F ×2 at 0.9863 0.2397 0.3740
F ×2 at 0.5057 0.2563 0.6113
Volume 69.0 Å³ per formula unit, formation energy -2.617 eV/atom

### LiMn6O4F8
Space group P1 (No. 1), 19 atoms in the conventional cell
Cell: a = 4.977 Å, b = 5.851 Å, c = 7.729 Å, α = 84.31 °, β = 88.16 °, γ = 85.49 °
Li ×1 at 0.9887 0.0181 0.4746
Mn ×1 at 0.5126 0.5177 1.0000
Mn ×1 at 0.5245 0.1560 0.3256
Mn ×1 at 0.5040 0.8421 0.6664
Mn ×1 at 0.9352 0.6272 0.3041
Mn ×1 at 0.1012 0.3936 0.6846
Mn ×1 at 0.9861 0.0220 0.0131
O ×1 at 0.8144 0.9729 0.2550
O ×1 at 0.6481 0.4595 0.2157
O ×1 at 0.6350 0.1070 0.5553
O ×1 at 0.3697 0.5744 0.7775
F ×1 at 0.8351 0.6462 0.5687
F ×1 at 0.8297 0.3471 0.9014
F ×1 at 0.6920 0.8391 0.8940
F ×1 at 0.2961 0.8257 0.4522
F ×1 at 0.3293 0.1887 0.0919
F ×1 at 0.1667 0.3094 0.4195
F ×1 at 0.1632 0.0429 0.7531
F ×1 at 0.1963 0.6936 0.0889
Volume 223.2 Å³ per formula unit, formation energy -2.533 eV/atom